Relaxed crystal structures (computed, from a machine-learned potential, ±0.03 eV per atom)

LiV3OF11
Space group P2_1 (No. 4), 32 atoms in the conventional cell
Cell: a = 5.341 Å, b = 4.980 Å, c = 14.643 Å, β = 98.78 °
Li ×2 at 0.2035 0.3080 0.0104; neighbours 4 F at 1.84–1.92 Å
V ×2 at 0.5726 0.9996 0.1825; neighbours 5 F at 1.69–1.93 Å, 1 O at 1.91 Å
V ×2 at 0.7503 0.4897 0.5002; neighbours 6 F at 1.72–1.92 Å
V ×2 at 0.9498 0.0261 0.8120; neighbours 1 O at 1.65 Å, 5 F at 1.75–2.18 Å
O ×2 at 0.1295 0.2843 0.7926; neighbours 2 V at 1.65–1.91 Å
F ×2 at 0.0601 0.6861 0.5329; neighbours 2 V at 1.92 Å
F ×2 at 0.2323 0.7891 0.8545; neighbours 2 V at 1.91–1.94 Å
F ×2 at 0.4521 0.3911 0.9378; neighbours 1 V at 1.83 Å, 1 Li at 1.87 Å
F ×2 at 0.7751 0.3664 0.6109; neighbours 1 V at 1.72 Å
F ×2 at 0.5978 0.1290 0.2903; neighbours 1 V at 1.69 Å
F ×2 at 0.7247 0.6102 0.3889; neighbours 1 V at 1.72 Å
F ×2 at 0.8786 0.8440 0.7089; neighbours 1 V at 1.75 Å
F ×2 at 0.3785 0.7041 0.2103; neighbours 2 V at 1.88–1.95 Å
F ×2 at 0.5591 0.7918 0.5325; neighbours 2 V at 1.92 Å
F ×2 at 0.7278 0.7060 0.8616; neighbours 1 Li at 1.92 Å, 2 V at 1.93–2.18 Å
F ×2 at 0.9578 0.0995 0.9427; neighbours 2 Li at 1.84–1.87 Å, 1 V at 1.94 Å
Volume 192.4 Å³ per formula unit, formation energy -46.38 eV per formula unit

---

Li2VO2F
Space group C2/m (No. 12), 24 atoms in the conventional cell
Cell: a = 9.671 Å, b = 2.877 Å, c = 8.244 Å, β = 115.19 °
Li ×2 at 0.5000 0.5000 0.0000; neighbours 6 O at 2.11–2.12 Å
Li ×2 at 0.0000 0.0000 0.5000; neighbours 2 O at 2.00 Å, 4 F at 2.07 Å
Li ×4 at 0.6524 0.0000 0.3282; neighbours 3 F at 2.04–2.12 Å, 3 O at 2.04–2.10 Å
V ×4 at 0.6645 0.0000 0.8338; neighbours 5 O at 1.96–2.04 Å, 1 F at 2.09 Å
O ×4 at 0.6762 0.0000 0.0866; neighbours 3 V at 2.00–2.04 Å, 3 Li at 2.10 Å
O ×4 at 0.4872 0.5000 0.2509; neighbours 2 V at 1.96 Å, 4 Li at 2.00–2.12 Å
F ×4 at 0.8304 0.5000 0.4165; neighbours 5 Li at 2.04–2.12 Å, 1 V at 2.09 Å
Volume 51.9 Å³ per formula unit, formation energy -16.14 eV per formula unit

---

LiV4O5F7
Space group P1 (No. 1), 17 atoms in the conventional cell
Cell: a = 5.000 Å, b = 5.235 Å, c = 7.382 Å, α = 85.99 °, β = 89.50 °, γ = 88.20 °
Li ×1 at 0.4974 0.0885 0.8135; neighbours 3 O at 1.91–2.20 Å, 3 F at 1.93–2.20 Å
V ×1 at 0.0061 0.9616 0.5025; neighbours 2 O at 1.62–2.05 Å, 4 F at 1.91–1.99 Å
V ×1 at 0.4837 0.4606 0.5035; neighbours 3 O at 1.65–1.96 Å, 3 F at 1.90–2.06 Å
V ×1 at 0.4776 0.5249 0.0259; neighbours 3 O at 1.64–2.04 Å, 3 F at 1.92–2.18 Å
V ×1 at 0.9908 0.0075 0.0048; neighbours 2 O at 1.69–1.87 Å, 4 F at 1.91–2.05 Å
O ×1 at 0.1924 0.7062 0.5486; neighbours 2 V at 1.62–1.95 Å
O ×1 at 0.3086 0.2033 0.5517; neighbours 2 V at 1.65–2.05 Å, 1 Li at 2.20 Å
O ×1 at 0.2975 0.8230 0.9378; neighbours 2 V at 1.86 Å, 1 Li at 1.91 Å
O ×1 at 0.4007 0.4950 0.2431; neighbours 2 V at 1.64–1.96 Å
O ×1 at 0.7198 0.2026 0.0313; neighbours 2 V at 1.69–2.04 Å, 1 Li at 2.09 Å
F ×1 at 0.1112 0.0036 0.2519; neighbours 2 V at 1.92 Å
F ×1 at 0.2094 0.3089 0.9291; neighbours 2 V at 1.95–1.99 Å, 1 Li at 2.04 Å
F ×1 at 0.6061 0.4873 0.7463; neighbours 2 V at 1.91–2.18 Å, 1 Li at 2.20 Å
F ×1 at 0.6854 0.7942 0.4468; neighbours 2 V at 1.91–2.06 Å
F ×1 at 0.8151 0.2969 0.4445; neighbours 2 V at 1.90–1.99 Å
F ×1 at 0.8075 0.6951 0.0558; neighbours 2 V at 1.91 Å
F ×1 at 0.8592 0.9960 0.7432; neighbours 1 Li at 1.93 Å, 2 V at 1.93–2.05 Å
Volume 192.6 Å³ per formula unit, formation energy -47.28 eV per formula unit

---

Li2VO2F2
Space group P2/c (No. 13), 14 atoms in the conventional cell
Cell: a = 4.967 Å, b = 5.765 Å, c = 4.929 Å, β = 108.83 °
Li ×2 at 0.5000 0.8627 0.7500; neighbours 2 F at 1.89 Å, 4 O at 2.03–2.21 Å
Li ×2 at 0.5000 0.4017 0.7500; neighbours 4 F at 1.87–2.00 Å, 2 O at 2.25 Å
V ×2 at 0.0000 0.1194 0.7500; neighbours 4 O at 1.82–1.94 Å, 2 F at 2.00 Å, 2 V at 2.82 Å
O ×4 at 0.7766 0.1061 0.9782; neighbours 2 V at 1.82–1.94 Å, 3 Li at 2.03–2.25 Å
F ×4 at 0.2738 0.3544 0.9847; neighbours 3 Li at 1.87–2.00 Å, 1 V at 2.00 Å
Volume 66.8 Å³ per formula unit, formation energy -19.45 eV per formula unit

---

Li3V2O4F2
Space group P1 (No. 1), 44 atoms in the conventional cell
Cell: a = 5.831 Å, b = 5.858 Å, c = 14.986 Å, α = 80.46 °, β = 78.86 °, γ = 60.22 °
Li ×1 at 0.4779 0.7967 0.8472; neighbours 5 F at 1.90–2.12 Å
Li ×1 at 0.9893 0.8410 0.3323; neighbours 6 O at 2.06–2.16 Å
Li ×1 at 0.6493 0.4121 0.9593; neighbours 3 F at 1.77–1.85 Å, 1 O at 2.04 Å
Li ×1 at 0.3268 0.2263 0.7830; neighbours 4 F at 1.78–1.92 Å
Li ×1 at 0.4865 0.3430 0.3318; neighbours 6 O at 2.07–2.18 Å
Li ×1 at 0.8647 0.7299 0.6992; neighbours 3 F at 1.78 Å, 1 O at 2.01 Å
Li ×1 at 0.0373 0.7953 0.8477; neighbours 5 F at 1.90–2.11 Å
Li ×1 at 0.4901 0.8439 0.3312; neighbours 6 O at 2.11–2.19 Å
Li ×1 at 0.1374 0.4130 0.9610; neighbours 3 F at 1.78–1.85 Å, 1 O at 2.04 Å
Li ×1 at 0.6218 0.9504 0.9657; neighbours 3 F at 1.78–1.82 Å, 1 O at 1.97 Å
Li ×1 at 0.3677 0.7236 0.6962; neighbours 3 F at 1.79–1.83 Å, 1 O at 1.96 Å
Li ×1 at 0.8218 0.2253 0.7821; neighbours 4 F at 1.78–1.92 Å
V ×1 at 0.0734 0.4716 0.4954; neighbours 6 O at 1.77–2.04 Å, 1 V at 2.76 Å
V ×1 at 0.5808 0.9916 0.5066; neighbours 6 O at 1.75–2.08 Å, 1 V at 2.86 Å
V ×1 at 0.3918 0.7022 0.1571; neighbours 6 O at 1.80–2.05 Å, 1 V at 2.88 Å
V ×1 at 0.5996 0.4757 0.4913; neighbours 6 O at 1.95–2.06 Å, 2 V at 2.76–2.86 Å
V ×1 at 0.9018 0.2123 0.1697; neighbours 6 O at 1.85–2.04 Å, 1 V at 2.78 Å
V ×1 at 0.1011 0.9672 0.4928; neighbours 6 O at 1.97–2.06 Å
V ×1 at 0.8790 0.7183 0.1691; neighbours 6 O at 1.96–2.07 Å
V ×1 at 0.3773 0.2139 0.1706; neighbours 6 O at 1.96–2.07 Å, 2 V at 2.78–2.88 Å
O ×1 at 0.0726 0.9042 0.1039; neighbours 3 V at 1.89–1.96 Å
O ×1 at 0.9054 0.7827 0.5625; neighbours 3 V at 1.94–1.99 Å, 1 Li at 2.01 Å
O ×1 at 0.1930 0.5362 0.2383; neighbours 3 V at 1.99 Å, 2 Li at 2.16 Å
O ×1 at 0.4009 0.2807 0.5632; neighbours 3 V at 1.75–2.06 Å
O ×1 at 0.5817 0.4052 0.0983; neighbours 3 V at 1.80–2.07 Å, 1 Li at 2.04 Å
O ×1 at 0.6856 0.0472 0.2428; neighbours 3 V at 2.00–2.07 Å, 3 Li at 2.07–2.17 Å
O ×1 at 0.2920 0.6388 0.4201; neighbours 3 V at 1.99–2.06 Å, 3 Li at 2.07–2.19 Å
O ×1 at 0.5701 0.9045 0.0999; neighbours 3 V at 1.94–1.98 Å, 1 Li at 1.97 Å
O ×1 at 0.4081 0.7837 0.5626; neighbours 3 V at 1.94–1.97 Å, 1 Li at 1.96 Å
O ×1 at 0.6806 0.5365 0.2390; neighbours 3 V at 1.99–2.02 Å, 2 Li at 2.15 Å
O ×1 at 0.7866 0.1490 0.4249; neighbours 3 V at 1.99 Å, 2 Li at 2.16–2.18 Å
O ×1 at 0.9121 0.2982 0.5604; neighbours 3 V at 1.77–2.02 Å
O ×1 at 0.0724 0.3894 0.0999; neighbours 3 V at 1.85–2.03 Å, 1 Li at 2.04 Å
O ×1 at 0.1991 0.0047 0.2410; neighbours 3 V at 1.95–2.05 Å, 2 Li at 2.09–2.11 Å
O ×1 at 0.7817 0.6818 0.4228; neighbours 3 V at 1.95–2.08 Å, 2 Li at 2.06–2.13 Å
O ×1 at 0.2993 0.1494 0.4234; neighbours 3 V at 1.99–2.03 Å, 2 Li at 2.12–2.14 Å
F ×1 at 0.6698 0.5696 0.7479; neighbours 4 Li at 1.78–1.94 Å
F ×1 at 0.1917 0.0106 0.7636; neighbours 5 Li at 1.83–2.04 Å
F ×1 at 0.8059 0.6252 0.9223; neighbours 5 Li at 1.82–2.12 Å
F ×1 at 0.1692 0.5697 0.7484; neighbours 4 Li at 1.78–1.94 Å
F ×1 at 0.3291 0.1082 0.9103; neighbours 4 Li at 1.78–1.92 Å
F ×1 at 0.6851 0.0317 0.7531; neighbours 3 Li at 1.78–1.82 Å
F ×1 at 0.3208 0.5986 0.9193; neighbours 4 Li at 1.84–1.90 Å
F ×1 at 0.8118 0.1075 0.9096; neighbours 4 Li at 1.77–1.92 Å
Volume 108.6 Å³ per formula unit, formation energy -29.68 eV per formula unit

---

LiV2OF5
Space group C2 (No. 5), 54 atoms in the conventional cell
Cell: a = 22.082 Å, b = 5.148 Å, c = 5.426 Å, β = 99.32 °
Li ×4 at 0.1610 0.9399 0.1055; neighbours 3 F at 1.85–2.31 Å, 1 O at 1.88 Å
Li ×2 at 0.5000 0.3956 0.0000; neighbours 2 F at 1.86 Å, 1 O at 1.87 Å
V ×4 at 0.0849 0.9210 0.5806; neighbours 6 F at 1.89–1.99 Å
V ×4 at 0.2587 0.9100 0.7562; neighbours 1 O at 1.79 Å, 5 F at 1.92–2.08 Å
V ×4 at 0.4189 0.9214 0.9224; neighbours 2 O at 1.86–1.91 Å, 4 F at 2.00–2.04 Å
O ×4 at 0.3364 0.8012 0.8423; neighbours 2 V at 1.79–1.91 Å, 1 Li at 1.88 Å
O ×2 at 0.0000 0.5319 0.0000; neighbours 2 V at 1.86 Å, 1 Li at 1.87 Å
F ×4 at 0.2732 0.2437 0.9602; neighbours 1 Li at 1.85 Å, 2 V at 1.99–2.04 Å
F ×4 at 0.3945 0.2536 0.7262; neighbours 1 Li at 1.90 Å, 2 V at 1.99–2.04 Å
F ×4 at 0.2657 0.1008 0.4584; neighbours 2 V at 1.92–1.99 Å
F ×4 at 0.3980 0.1169 0.2165; neighbours 2 V at 1.92–2.00 Å
F ×4 at 0.1670 0.0213 0.6910; neighbours 2 V at 1.89–2.08 Å, 1 Li at 2.31 Å
F ×2 at 0.0000 0.8081 0.5000; neighbours 2 V at 1.94 Å
F ×4 at 0.4369 0.7195 0.6248; neighbours 2 V at 1.91–2.01 Å
F ×4 at 0.4388 0.5847 0.1179; neighbours 1 Li at 1.86 Å, 2 V at 1.98–2.04 Å
Volume 101.4 Å³ per formula unit, formation energy -26.89 eV per formula unit